# Relaxed crystal structures (computed, ±0.7 kcal/mol per atom)

Mn3O4F2
Space group P1 (No. 1), 18 atoms in the conventional cell
Cell: a = 4.501 Å, b = 4.503 Å, c = 9.005 Å, α = 88.38 °, β = 88.52 °, γ = 89.50 °
Mn ×1 at 0.0158 0.9586 0.8392; neighbours 4 O at 1.80–1.93 Å, 2 F at 1.94–1.96 Å
Mn ×1 at 0.9574 0.0107 0.1574; neighbours 4 O at 1.88–2.02 Å, 2 F at 2.00–2.22 Å
Mn ×1 at 0.9905 0.9913 0.4997; neighbours 4 O at 1.88–2.03 Å, 2 F at 1.96–2.17 Å
Mn ×1 at 0.5136 0.5240 0.6595; neighbours 4 O at 1.90–1.94 Å, 2 F at 2.01–2.07 Å
Mn ×1 at 0.4882 0.4854 0.9984; neighbours 4 O at 1.91–1.96 Å, 2 F at 2.11–2.16 Å
Mn ×1 at 0.5177 0.5213 0.3402; neighbours 4 O at 1.79–1.89 Å, 2 F at 1.95–2.00 Å
O ×1 at 0.8047 0.7757 0.9872; neighbours 3 Mn at 1.80–2.02 Å
O ×1 at 0.7844 0.8153 0.3255; neighbours 3 Mn at 1.79–2.03 Å
O ×1 at 0.8321 0.8082 0.6736; neighbours 3 Mn at 1.87–1.94 Å
O ×1 at 0.6720 0.3240 0.1724; neighbours 3 Mn at 1.89–1.91 Å
O ×1 at 0.6977 0.3243 0.4977; neighbours 3 Mn at 1.85–1.99 Å
O ×1 at 0.3169 0.6821 0.8298; neighbours 3 Mn at 1.83–1.91 Å
O ×1 at 0.3016 0.7064 0.4946; neighbours 3 Mn at 1.89–1.94 Å
O ×1 at 0.1831 0.1781 0.9975; neighbours 3 Mn at 1.88–1.96 Å
F ×1 at 0.7193 0.2722 0.8242; neighbours 3 Mn at 1.94–2.11 Å
F ×1 at 0.2884 0.7145 0.1834; neighbours 3 Mn at 1.95–2.16 Å
F ×1 at 0.1978 0.2173 0.3392; neighbours 3 Mn at 1.96–2.22 Å
F ×1 at 0.2188 0.1906 0.6806; neighbours 3 Mn at 1.96–2.17 Å
Volume 91.2 Å³ per formula unit, formation energy -442 kcal/mol

Mn6O7F5
Space group P1 (No. 1), 18 atoms in the conventional cell
Cell: a = 4.551 Å, b = 4.559 Å, c = 9.030 Å, α = 91.15 °, β = 90.49 °, γ = 93.40 °
Mn ×1 at 0.0005 0.0092 0.1726; neighbours 3 O at 1.86–1.93 Å, 3 F at 1.95–2.14 Å
Mn ×1 at 0.9777 0.9719 0.4999; neighbours 3 O at 1.85–1.95 Å, 3 F at 1.96–2.16 Å
Mn ×1 at 0.0133 0.0020 0.8226; neighbours 3 O at 1.87–1.93 Å, 3 F at 1.92–2.12 Å
Mn ×1 at 0.5067 0.5079 0.0007; neighbours 4 O at 1.87–1.99 Å, 2 F at 2.08 Å
Mn ×1 at 0.5309 0.4767 0.3267; neighbours 4 O at 1.87–2.01 Å, 2 F at 2.00–2.20 Å
Mn ×1 at 0.4801 0.5320 0.6761; neighbours 4 O at 1.81–1.91 Å, 2 F at 1.95–1.98 Å
O ×1 at 0.1870 0.8062 0.6649; neighbours 3 Mn at 1.87–1.95 Å
O ×1 at 0.7156 0.6997 0.1578; neighbours 3 Mn at 1.86–2.01 Å
O ×1 at 0.6781 0.6783 0.5052; neighbours 3 Mn at 1.85–1.93 Å
O ×1 at 0.6837 0.7154 0.8285; neighbours 3 Mn at 1.81–1.99 Å
O ×1 at 0.3276 0.2963 0.1657; neighbours 3 Mn at 1.87–1.95 Å
O ×1 at 0.2988 0.3242 0.8307; neighbours 3 Mn at 1.87–1.95 Å
O ×1 at 0.8186 0.1707 0.3402; neighbours 3 Mn at 1.88–1.97 Å
F ×1 at 0.2202 0.7697 0.3371; neighbours 3 Mn at 2.00–2.14 Å
F ×1 at 0.1929 0.8201 0.0074; neighbours 3 Mn at 1.95–2.08 Å
F ×1 at 0.2805 0.2943 0.5148; neighbours 3 Mn at 1.96–2.20 Å
F ×1 at 0.7640 0.2273 0.6666; neighbours 3 Mn at 1.95–2.16 Å
F ×1 at 0.8240 0.1981 0.9827; neighbours 3 Mn at 1.92–2.11 Å
Volume 187.0 Å³ per formula unit, formation energy -928 kcal/mol

MnOF
Space group Pnma (No. 62), 12 atoms in the conventional cell
Cell: a = 11.204 Å, b = 3.728 Å, c = 3.198 Å
Mn ×4 at 0.4157 0.2500 0.3156; neighbours 2 F at 1.87–2.10 Å, 4 O at 1.92–2.41 Å
O ×4 at 0.5444 0.2500 0.7103; neighbours 4 Mn at 1.92–2.41 Å
F ×4 at 0.8113 0.2500 0.6388; neighbours 2 Mn at 1.87–2.10 Å
Volume 33.4 Å³ per formula unit, formation energy -160 kcal/mol